## Relaxed crystal structures (computed, ±0.03 eV/atom)

### K2CO3
Space group C2/c (No. 15), 24 atoms in the conventional cell
Cell: a = 5.563 Å, b = 9.974 Å, c = 6.704 Å, β = 100.95 °
K ×4 at 0.0000 0.6655 0.7500
K ×4 at 0.0000 0.0000 0.5000
C ×4 at 0.0000 0.6681 0.2500
O ×8 at 0.6722 0.8962 0.6869
O ×4 at 0.5000 0.7027 0.7500
Volume 91.3 Å³ per formula unit, formation energy −1.992 eV/atom

### KCO3
Space group P2_1/c (No. 14), 20 atoms in the conventional cell
Cell: a = 3.732 Å, b = 9.919 Å, c = 8.442 Å, β = 107.05 °
K ×4 at 0.3774 0.7769 0.5274
C ×4 at 0.8688 0.5078 0.7389
O ×4 at 0.7564 0.5758 0.8439
O ×4 at 0.9376 0.3850 0.7472
O ×4 at 0.9039 0.5844 0.6218
Volume 74.7 Å³ per formula unit, formation energy −1.493 eV/atom

### K4CO6
Space group P1 (No. 1), 11 atoms in the conventional cell
Cell: a = 5.436 Å, b = 5.445 Å, c = 6.828 Å, α = 89.69 °, β = 80.09 °, γ = 61.69 °
K ×1 at 0.4125 0.2910 0.7564
K ×1 at 0.0768 0.9454 0.9983
K ×1 at 0.0679 0.0122 0.5008
K ×1 at 0.7355 0.6293 0.2637
C ×1 at 0.4096 0.3019 0.2482
O ×1 at 0.3255 0.1476 0.1692
O ×1 at 0.7969 0.6081 0.6835
O ×1 at 0.4944 0.7555 0.6745
O ×1 at 0.6352 0.1852 0.3257
O ×1 at 0.2695 0.5688 0.2490
O ×1 at 0.8519 0.3930 0.8253
Volume 174.6 Å³ per formula unit, formation energy −1.528 eV/atom

### K4C2O9
Space group P-1 (No. 2), 30 atoms in the conventional cell
Cell: a = 7.026 Å, b = 8.305 Å, c = 8.657 Å, α = 93.54 °, β = 112.38 °, γ = 105.36 °
K ×2 at 0.2464 0.7813 0.2330
K ×2 at 0.3130 0.1236 0.8684
K ×2 at 0.4745 0.4536 0.2703
K ×2 at 0.0678 0.7504 0.5352
C ×2 at 0.1694 0.5315 0.8675
C ×2 at 0.3056 0.1282 0.4433
O ×2 at 0.3190 0.6275 0.9997
O ×2 at 0.1302 0.0251 0.3419
O ×2 at 0.9925 0.3999 0.2083
O ×2 at 0.5135 0.8311 0.5916
O ×2 at 0.0024 0.0724 0.0148
O ×2 at 0.5391 0.8934 0.7645
O ×2 at 0.1662 0.5047 0.3688
O ×2 at 0.1590 0.3886 0.8040
O ×2 at 0.3455 0.2061 0.5868
Volume 221.5 Å³ per formula unit, formation energy −1.438 eV/atom

### K4CO4
Space group I-42m (No. 121), 18 atoms in the conventional cell
Cell: a = 8.302 Å, c = 5.224 Å
K ×8 at 0.6757 0.6757 0.6511
C ×2 at 0.0000 0.0000 0.5000
O ×8 at 0.6003 0.6003 0.1536
Volume 180.0 Å³ per formula unit, formation energy −1.538 eV/atom

### KCO2
Space group Pbam (No. 55), 16 atoms in the conventional cell
Cell: a = 6.076 Å, b = 10.828 Å, c = 3.376 Å
K ×4 at 0.4042 0.8497 0.5000
C ×4 at 0.9300 0.9388 0.0000
O ×4 at 0.0353 0.8390 0.0000
O ×4 at 0.7250 0.9509 0.0000
Volume 55.5 Å³ per formula unit, formation energy −1.756 eV/atom

* * *

## Relaxed crystal structures (±0.03 eV per atom)

K4CO4
Space group I-42m (No. 121), 18 atoms in the conventional cell
Cell: a = 5.325 Å, c = 9.862 Å
K ×8 at 0.8027 0.8027 0.3560; neighbours 6 O at 2.53–3.06 Å
C ×2 at 0.5000 0.5000 0.5000; neighbours 4 O at 1.43 Å
O ×8 at 0.1531 0.1531 0.0859; neighbours 1 C at 1.43 Å, 6 K at 2.53–3.06 Å
Volume 139.8 Å³ per formula unit, formation energy −13.93 eV per formula unit

K4CO4
Space group P1 (No. 1), 9 atoms in the conventional cell
Cell: a = 3.858 Å, b = 7.237 Å, c = 7.304 Å, α = 111.07 °, β = 104.74 °, γ = 105.39 °
K ×1 at 0.8530 0.7070 0.1149; neighbours 7 O at 2.79–3.45 Å
K ×1 at 0.7160 0.2515 0.3287; neighbours 6 O at 2.53–2.95 Å
K ×1 at 0.3702 0.1950 0.6936; neighbours 6 O at 2.72–3.11 Å
K ×1 at 0.6200 0.7204 0.6629; neighbours 5 O at 2.70–2.77 Å
C ×1 at 0.0858 0.3269 0.0497; neighbours 2 O at 1.26 Å
O ×1 at 0.2930 0.4754 0.2355; neighbours 1 C at 1.26 Å, 5 K at 2.70–2.89 Å
O ×1 at 0.0138 0.1294 0.9875; neighbours 1 C at 1.26 Å, 6 K at 2.72–3.45 Å
O ×1 at 0.6140 0.9410 0.4213; neighbours 6 K at 2.53–2.81 Å
O ×1 at 0.0571 0.4990 0.7514; neighbours 7 K at 2.68–3.04 Å
Volume 169.0 Å³ per formula unit, formation energy −10.19 eV per formula unit

K4CO4
Space group Cm (No. 8), 18 atoms in the conventional cell
Cell: a = 7.532 Å, b = 7.533 Å, c = 6.194 Å, β = 127.25 °
K ×4 at 0.5999 0.6973 0.3168; neighbours 6 O at 2.53–3.08 Å
K ×2 at 0.1920 0.0000 0.8933; neighbours 6 O at 2.53–3.06 Å
K ×2 at 0.5862 0.0000 0.8923; neighbours 6 O at 2.53–3.06 Å
C ×2 at 0.7460 0.0000 0.6048; neighbours 4 O at 1.43 Å
O ×4 at 0.8314 0.8470 0.7765; neighbours 1 C at 1.43 Å, 6 K at 2.53–3.06 Å
O ×2 at 0.8134 0.0000 0.4331; neighbours 1 C at 1.43 Å, 6 K at 2.53–3.04 Å
O ×2 at 0.5073 0.0000 0.4330; neighbours 1 C at 1.43 Å, 6 K at 2.53–3.08 Å
Volume 139.9 Å³ per formula unit, formation energy −13.93 eV per formula unit

K4C2O3
Space group P1 (No. 1), 9 atoms in the conventional cell
Cell: a = 5.237 Å, b = 5.247 Å, c = 6.844 Å, α = 93.88 °, β = 94.79 °, γ = 116.85 °
K ×1 at 0.0050 0.0075 0.0152; neighbours 3 O at 2.58–2.82 Å
K ×1 at 0.0027 0.0017 0.5076; neighbours 3 O at 2.58–2.85 Å
K ×1 at 0.3462 0.6628 0.2923; neighbours 5 O at 2.65–2.88 Å
K ×1 at 0.6778 0.3630 0.7606; neighbours 4 O at 2.68–2.99 Å
C ×1 at 0.2972 0.6827 0.7540; neighbours 1 O at 1.32 Å
C ×1 at 0.7017 0.2993 0.2576; neighbours 2 O at 1.31 Å
O ×1 at 0.5632 0.8040 0.7067; neighbours 1 C at 1.32 Å, 5 K at 2.61–2.88 Å
O ×1 at 0.7920 0.5482 0.1897; neighbours 1 C at 1.31 Å, 5 K at 2.58–2.95 Å
O ×1 at 0.4571 0.2098 0.3303; neighbours 1 C at 1.31 Å, 5 K at 2.58–2.99 Å
Volume 166.0 Å³ per formula unit, formation energy −7.92 eV per formula unit